## Relaxed crystal structures (calculated, machine-learned potential, ±0.03 eV per atom)

K2CuCl4O2
Space group P2_1/c (No. 14), 18 atoms in the conventional cell
Cell: a = 4.918 Å, b = 7.893 Å, c = 10.841 Å, β = 109.54 °
K ×4 at 0.4046 0.3681 0.6540
Cu ×2 at 0.0000 0.0000 0.5000
Cl ×4 at 0.0161 0.1294 0.7711
Cl ×4 at 0.2745 0.7568 0.5364
O ×4 at 0.2029 0.0575 0.6775
Volume 198.3 Å³ per formula unit, formation energy -10.15 eV per formula unit

KCu3S2ClO9
Space group Pnma (No. 62), 64 atoms in the conventional cell
Cell: a = 9.665 Å, b = 7.008 Å, c = 12.829 Å
K ×4 at 0.3617 0.2500 0.9252
Cu ×4 at 0.8482 0.2500 0.1494
Cu ×4 at 0.2241 0.7500 0.0923
Cu ×4 at 0.0000 0.5000 0.0000
S ×4 at 0.3307 0.7500 0.6445
S ×4 at 0.9319 0.7500 0.2099
Cl ×4 at 0.6350 0.2500 0.0595
O ×8 at 0.6740 0.0793 0.4250
O ×4 at 0.6113 0.2500 0.8209
O ×4 at 0.5800 0.7500 0.5105
O ×8 at 0.1215 0.0807 0.8443
O ×4 at 0.0453 0.2500 0.2084
O ×4 at 0.5854 0.7500 0.2873
O ×4 at 0.2954 0.2500 0.2065
Volume 217.2 Å³ per formula unit, formation energy -22.79 eV per formula unit

K2CuTbCl6
Space group Fm-3m (No. 225), 40 atoms in the conventional cell
Cell: a = 10.236 Å
K ×8 at 0.2500 0.7500 0.2500
Tb ×4 at 0.0000 0.0000 0.0000
Cu ×4 at 0.5000 0.5000 0.5000
Cl ×24 at 0.2551 0.0000 0.0000
Volume 268.1 Å³ per formula unit, formation energy -20.69 eV per formula unit

K2TlCuCl6
Space group Fm-3m (No. 225), 40 atoms in the conventional cell
Cell: a = 10.046 Å
K ×8 at 0.2500 0.2500 0.7500
Tl ×4 at 0.5000 0.5000 0.0000
Cu ×4 at 0.0000 0.0000 0.5000
Cl ×24 at 0.7557 0.0000 0.5000
Volume 253.5 Å³ per formula unit, formation energy -13.78 eV per formula unit

K2CuTmCl6
Space group Fm-3m (No. 225), 40 atoms in the conventional cell
Cell: a = 10.152 Å
K ×8 at 0.7500 0.2500 0.2500
Tm ×4 at 0.5000 0.0000 0.5000
Cu ×4 at 0.5000 0.0000 0.0000
Cl ×24 at 0.2530 0.0000 0.0000
Volume 261.6 Å³ per formula unit, formation energy -20.85 eV per formula unit

K2CuYCl6
Space group Fm-3m (No. 225), 40 atoms in the conventional cell
Cell: a = 10.205 Å
K ×8 at 0.7500 0.7500 0.2500
Y ×4 at 0.5000 0.0000 0.5000
Cu ×4 at 0.0000 0.5000 0.0000
Cl ×24 at 0.2459 0.5000 0.0000
Volume 265.7 Å³ per formula unit, formation energy -20.92 eV per formula unit

MgCuLaNb2ClO7
Space group Pmm2 (No. 25), 13 atoms in the conventional cell
Cell: a = 3.961 Å, b = 4.005 Å, c = 11.768 Å
La ×1 at 0.5000 0.0000 0.9914
Mg ×1 at 0.0000 0.0000 0.3551
Nb ×1 at 0.0000 0.5000 0.1717
Nb ×1 at 0.0000 0.5000 0.8154
Cu ×1 at 0.0000 0.5000 0.5087
Cl ×1 at 0.5000 0.0000 0.4740
O ×1 at 0.0000 0.0000 0.8569
O ×1 at 0.0000 0.5000 0.3403
O ×1 at 0.0000 0.0000 0.1778
O ×1 at 0.0000 0.5000 0.6657
O ×1 at 0.5000 0.5000 0.8546
O ×1 at 0.5000 0.5000 0.1454
O ×1 at 0.0000 0.5000 0.0040
Volume 186.7 Å³ per formula unit, formation energy -34.51 eV per formula unit

MgCuLaNb2ClO7
Space group P1 (No. 1), 13 atoms in the conventional cell
Cell: a = 3.964 Å, b = 3.995 Å, c = 11.765 Å, α = 90.13 °, β = 90.18 °, γ = 90.01 °
La ×1 at 0.0425 0.0009 0.0152
Mg ×1 at 0.5713 0.9982 0.6501
Nb ×1 at 0.5403 0.4995 0.8345
Nb ×1 at 0.5446 0.5020 0.1914
Cu ×1 at 0.4443 0.4974 0.4963
Cl ×1 at 0.0608 0.9983 0.5296
O ×1 at 0.5445 0.0017 0.1496
O ×1 at 0.5431 0.4984 0.6659
O ×1 at 0.5434 0.9995 0.8277
O ×1 at 0.5388 0.5018 0.3411
O ×1 at 0.0437 0.5019 0.1521
O ×1 at 0.0410 0.4997 0.8608
O ×1 at 0.5417 0.5006 0.0023
Volume 186.3 Å³ per formula unit, formation energy -34.52 eV per formula unit